## Polymorphs of K2PbS2O8 (calculated, machine-learned potential, ±8 kJ/mol)

A) R-3m, 176.8 Å³ per formula unit, relative energy 0.0 kJ/mol
   K: 10 O at 2.68–2.84 Å
   Pb: 6 O at 2.60 Å
   S: 4 O at 1.47–1.48 Å
   O: 1 S at 1.47–1.48 Å, 0 to 1 Pb at 2.60 Å, 1 to 3 K at 2.68–2.84 Å

B) P1, 191.3 Å³ per formula unit, relative energy 34.4 kJ/mol
   K: 10 O at 2.60–3.16 Å
   Pb: 8 O at 2.62–2.93 Å
   S: 4 O at 1.47–1.48 Å
   O: 1 S at 1.47–1.48 Å, 1 Pb at 2.62–2.93 Å, 1 to 3 K at 2.60–3.16 Å


## Polymorphs of K2PdN4O12 (±3 kcal/mol)

A) P2_1/c, 269.4 Å³ per formula unit, energy above the lowest 0.7 kcal/mol; a = 7.881 Å, b = 7.392 Å, c = 9.390 Å, β = 99.9 °
   K: 10 O at 2.69–3.53 Å
   Pd: 4 O at 2.00 Å
   N: 3 O at 1.22–1.30 Å
   O: 1 N at 1.22–1.30 Å, 0 to 1 Pd at 2.00 Å, 1 to 3 K at 2.69–3.53 Å
B) P2_1/c, 281.3 Å³ per formula unit, energy above the lowest 0.0 kcal/mol; a = 7.859 Å, b = 15.249 Å, c = 9.392 Å, β = 91.0 °
   K: 10 O at 2.70–3.22 Å
   Pd: 4 O at 1.99–2.01 Å
   N: 3 O at 1.22–1.31 Å
   O: 1 N at 1.22–1.31 Å, 1 to 2 K at 2.70–3.22 Å, 0 to 1 Pd at 1.99–2.01 Å